Crystal structure (computed, machine-learned potential, ±3 kJ/mol per atom)

### LiNi4P3O12
Space group P-1 (No. 2), 40 atoms in the conventional cell
Cell: a = 7.225 Å, b = 7.632 Å, c = 9.283 Å, α = 109.03 °, β = 109.86 °, γ = 95.45 °
Li ×2 at 0.3795 0.2071 0.4333; neighbours 3 O at 2.01–2.11 Å
Ni ×2 at 0.0124 0.7959 0.4520; neighbours 5 O at 1.97–2.05 Å
Ni ×2 at 0.2806 0.9170 0.9339; neighbours 5 O at 1.99–2.08 Å
Ni ×2 at 0.2805 0.5311 0.9369; neighbours 6 O at 1.97–2.25 Å
Ni ×2 at 0.2703 0.5733 0.2861; neighbours 5 O at 1.97–2.06 Å
P ×2 at 0.0199 0.2375 0.9212; neighbours 4 O at 1.50–1.58 Å
P ×2 at 0.3204 0.5717 0.6236; neighbours 4 O at 1.52–1.55 Å
P ×2 at 0.4125 0.1461 0.7438; neighbours 4 O at 1.53–1.55 Å
O ×2 at 0.1564 0.7535 0.0230; neighbours 1 P at 1.53 Å, 2 Ni at 2.00–2.05 Å
O ×2 at 0.0523 0.0388 0.8657; neighbours 1 P at 1.50 Å, 1 Ni at 1.99 Å
O ×2 at 0.1922 0.0560 0.6152; neighbours 1 P at 1.55 Å, 2 Ni at 2.00–2.03 Å
O ×2 at 0.2714 0.6567 0.7775; neighbours 1 P at 1.54 Å, 2 Ni at 2.00–2.02 Å
O ×2 at 0.2107 0.3610 0.5326; neighbours 1 P at 1.53 Å, 1 Ni at 1.99 Å, 1 Li at 2.01 Å
O ×2 at 0.0183 0.6820 0.2209; neighbours 1 P at 1.58 Å, 3 Ni at 2.05–2.25 Å
O ×2 at 0.4367 0.3447 0.8695; neighbours 1 P at 1.53 Å, 2 Ni at 1.97–2.08 Å
O ×2 at 0.2448 0.6782 0.5063; neighbours 1 P at 1.55 Å, 2 Ni at 1.97–2.02 Å
O ×2 at 0.4703 0.0202 0.8466; neighbours 1 P at 1.55 Å, 2 Ni at 2.03–2.08 Å
O ×2 at 0.2058 0.3879 0.0609; neighbours 1 P at 1.54 Å, 2 Ni at 1.97–1.99 Å
O ×2 at 0.5456 0.5976 0.6617; neighbours 1 P at 1.52 Å, 1 Ni at 2.00 Å, 1 Li at 2.08 Å
O ×2 at 0.5474 0.1680 0.6512; neighbours 1 P at 1.53 Å, 1 Ni at 2.05 Å, 1 Li at 2.11 Å
Volume 221.4 Å³ per formula unit, formation energy -3982 kJ/mol

* * *

Crystal structures (±0.7 kcal/mol per atom)

### LiNiPO4
Space group Pc (No. 7), 28 atoms in the conventional cell
Cell: a = 7.713 Å, b = 5.526 Å, c = 7.678 Å, β = 111.87 °
Li ×2 at 0.9766 0.8218 0.0844
Li ×2 at 0.5130 0.3495 0.3250
Ni ×2 at 0.8303 0.3367 0.1501
Ni ×2 at 0.4073 0.8514 0.4439
P ×2 at 0.2434 0.6545 0.0183
P ×2 at 0.7405 0.8413 0.3049
O ×2 at 0.9152 0.1257 0.9829
O ×2 at 0.3418 0.4104 0.0737
O ×2 at 0.7751 0.6956 0.1517
O ×2 at 0.6579 0.0927 0.2253
O ×2 at 0.2326 0.7793 0.1924
O ×2 at 0.6122 0.6912 0.3813
O ×2 at 0.3567 0.1957 0.4305
O ×2 at 0.0364 0.3657 0.3895
Volume 75.9 Å³ per formula unit, formation energy −357 kcal/mol

### LiNiPO4
Space group Pc (No. 7), 28 atoms in the conventional cell
Cell: a = 8.826 Å, b = 4.868 Å, c = 8.085 Å, β = 108.06 °
Li ×2 at 0.0022 0.1526 0.8837
Li ×2 at 0.4980 0.6682 0.7439
Ni ×2 at 0.2692 0.1778 0.6632
Ni ×2 at 0.7704 0.3614 0.0263
P ×2 at 0.1320 0.6790 0.7677
P ×2 at 0.6324 0.1677 0.6387
O ×2 at 0.1149 0.8106 0.9327
O ×2 at 0.6435 0.6941 0.9725
O ×2 at 0.1425 0.3660 0.7895
O ×2 at 0.2821 0.7857 0.7281
O ×2 at 0.7787 0.2610 0.7896
O ×2 at 0.4843 0.2709 0.6810
O ×2 at 0.6235 0.8557 0.6139
O ×2 at 0.9875 0.7673 0.6154
Volume 82.6 Å³ per formula unit, formation energy −360 kcal/mol

### LiNiP2O7
Space group C2/c (No. 15), 88 atoms in the conventional cell
Cell: a = 9.152 Å, b = 7.798 Å, c = 13.186 Å, β = 109.86 °
Li ×8 at 0.2157 0.3718 0.3545
Ni ×8 at 0.2474 0.5141 0.6395
P ×8 at 0.0556 0.1682 0.1324
P ×8 at 0.5542 0.7978 0.9224
O ×8 at 0.1428 0.5430 0.4729
O ×8 at 0.6164 0.6565 0.3801
O ×8 at 0.3803 0.8265 0.8631
O ×8 at 0.1082 0.3472 0.1793
O ×8 at 0.3456 0.4766 0.8081
O ×8 at 0.6222 0.2983 0.3491
O ×8 at 0.9366 0.8375 0.9850
Volume 110.6 Å³ per formula unit, formation energy −549 kcal/mol

### LiNi3P3O11
Space group P2_1/c (No. 14), 72 atoms in the conventional cell
Cell: a = 9.567 Å, b = 9.370 Å, c = 9.935 Å, β = 119.55 °
Li ×4 at 0.3224 0.1793 0.7975
Ni ×4 at 0.2688 0.8667 0.6244
Ni ×4 at 0.9055 0.6273 0.3996
Ni ×4 at 0.9189 0.3671 0.2364
P ×4 at 0.5939 0.4379 0.2417
P ×4 at 0.2389 0.9269 0.9273
P ×4 at 0.1112 0.3388 0.9344
O ×4 at 0.6169 0.0232 0.9140
O ×4 at 0.5782 0.2788 0.2289
O ×4 at 0.4547 0.5263 0.1332
O ×4 at 0.2460 0.5147 0.7452
O ×4 at 0.2376 0.2750 0.0866
O ×4 at 0.0507 0.7708 0.5883
O ×4 at 0.2256 0.7658 0.9332
O ×4 at 0.1205 0.2726 0.7949
O ×4 at 0.7327 0.0172 0.1986
O ×4 at 0.8897 0.4994 0.0647
O ×4 at 0.9150 0.0008 0.0839
Volume 193.7 Å³ per formula unit, formation energy −900 kcal/mol